RAu2In, R = La, Pm, Sm and Gd, space group Fm-3m (No. 225) (calculated, ±5 kJ/mol per atom)

| compound | a (Å) | volume per formula unit (Å³) | formation energy from the elements (kJ/mol) |
| --- | --- | --- | --- |
| LaAu2In | 7.108 | 89.8 | -261 |
| PmAu2In | 6.957 | 84.2 | -277 |
| SmAu2In | 6.939 | 83.5 | -276 |
| GdAu2In | 6.904 | 82.3 | -276 |